## YbEPd2, E = Tb, Dy, Er and Tm, space group Fm-3m (No. 225) (computed, machine-learned potential, ±0.05 eV per atom)

compound  a (Å)  E–Pd distance (Å)  energy of formation (eV per formula unit)
YbTbPd2   6.929  3.00               -3.29
YbDyPd2   6.908  2.99               -3.35
YbErPd2   6.876  2.98               -3.40
YbTmPd2   6.864  2.97               -3.40

## YbPmG2, G = Zn, Cd and Hg, space group Fm-3m (No. 225)

YbPmZn2: a 7.221 Å; volume per formula unit 94.1 Å³; shortest distance from G 3.13 Å; formation energy -1.22 eV per formula unit. YbPmCd2: a 7.544 Å; volume per formula unit 107.3 Å³; shortest distance from G 3.27 Å; formation energy -1.42 eV per formula unit. YbPmHg2: a 7.445 Å; volume per formula unit 103.2 Å³; shortest distance from G 3.22 Å; formation energy -2.62 eV per formula unit.

## Zn2E2S5, E = Al, Ga and In, space group P6_3mc (No. 186) (±3 kJ/mol per atom)

| compound | a (Å) | c (Å) | formation energy (kJ/mol) |
| --- | --- | --- | --- |
| Zn2Al2S5 | 3.696 | 28.970 | −957 |
| Zn2Ga2S5 | 3.705 | 29.547 | −715 |
| Zn2In2S5 | 3.868 | 30.069 | −697 |

## Zn2Q2S5, Q = Al, Ga and In, space group R3m (No. 160) (±0.03 eV/atom)

compound,a (Å),c (Å),Q–S distance (Å),formation energy (eV/atom)
Zn2Al2S5,3.695,43.509,2.25,-1.101
Zn2Ga2S5,3.703,44.373,2.29,-0.822
Zn2In2S5,3.868,45.157,2.44,-0.802

## Zn2Nb2TO8, T = V, Mn, Fe, Co and Ni, space group C2/c (No. 15) (±0.7 kcal/mol per atom)

Zn2Nb2VO8: a 18.962 Å; b 5.886 Å; c 5.199 Å; β 90.3 °; T–O distance 2.10 Å; formation energy -737 kcal/mol. Zn2Nb2MnO8: a 19.220 Å; b 5.904 Å; c 5.215 Å; β 90.2 °; T–O distance 2.15 Å; formation energy -738 kcal/mol. Zn2Nb2FeO8: a 19.001 Å; b 5.882 Å; c 5.198 Å; β 90.3 °; T–O distance 2.11 Å; formation energy -702 kcal/mol. Zn2Nb2CoO8: a 18.899 Å; b 5.870 Å; c 5.188 Å; β 90.1 °; T–O distance 2.09 Å; formation energy -694 kcal/mol. Zn2Nb2NiO8: a 18.783 Å; b 5.850 Å; c 5.172 Å; β 90.2 °; T–O distance 2.06 Å; formation energy -692 kcal/mol.

## Zn2EWO6, E = V, Cr, Mn, Fe and Co, space group R3 (No. 146)

compound  a (Å)  c (Å)   volume per formula unit (Å³)  E–O distance (Å)  energy of formation (kcal/mol)
Zn2VWO6   5.155  13.665  104.8                         2.03              -473
Zn2CrWO6  5.119  13.611  103.0                         1.98              -460
Zn2MnWO6  5.223  13.951  109.9                         2.08              -470
Zn2FeWO6  5.182  13.842  107.3                         2.06              -436
Zn2CoWO6  5.169  13.794  106.4                         2.03              -428